## Relaxed crystal structure (computed, from a machine-learned potential, ±0.03 eV/atom)

### Cs2O3
Space group Pm-3m (No. 221), 5 atoms in the conventional cell
Cell: a = 4.543 Å
Cs ×1 at 0.0000 0.0000 0.0000; neighbours 12 O at 3.21 Å
Cs ×1 at 0.5000 0.5000 0.5000; neighbours 6 O at 2.27 Å
O ×3 at 0.5000 0.5000 0.0000; neighbours 6 Cs at 2.27–3.21 Å
Volume 93.8 Å³ per formula unit, formation energy -0.071 eV/atom